Relaxed crystal structures (computed, ±1.2 kcal/mol per atom)

### NbC
Space group F-43m (No. 216), 8 atoms in the conventional cell
Cell: a = 4.812 Å
Nb ×4 at 0.2500 0.7500 0.7500; neighbours 4 C at 2.08 Å, 12 Nb at 3.40 Å
C ×4 at 0.0000 0.0000 0.0000; neighbours 4 Nb at 2.08 Å
Volume 27.8 Å³ per formula unit, formation energy 1 kcal/mol
Same arrangement of atoms: MoP

### PmAu3
Space group Fm-3m (No. 225), 16 atoms in the conventional cell
Cell: a = 6.858 Å
Pm ×4 at 0.0000 0.0000 0.5000; neighbours 14 Au at 2.97–3.43 Å, 12 Pm at 4.85 Å
Au ×8 at 0.7500 0.7500 0.7500; neighbours 4 Pm at 2.97 Å, 4 Au at 2.97 Å
Au ×4 at 0.0000 0.0000 0.0000; neighbours 8 Au at 2.97 Å, 6 Pm at 3.43 Å
Volume 80.7 Å³ per formula unit, formation energy −54 kcal/mol
Same arrangement of atoms: EuAu3

### N2
Space group P-1 (No. 2), 2 atoms in the conventional cell
Cell: a = 3.550 Å, b = 3.696 Å, c = 3.795 Å, α = 97.32 °, β = 110.53 °, γ = 100.34 °
N ×2 at 0.3928 0.3943 0.8730; neighbours 1 N at 1.09 Å
Volume 44.9 Å³ per formula unit, formation energy −2 kcal/mol

### Pd6TlAs
Space group R-3m (No. 166), 24 atoms in the conventional cell
Cell: a = 4.449 Å, c = 21.447 Å
Tl ×3 at 0.0000 0.0000 0.5000; neighbours 14 Pd at 2.81–3.04 Å
As ×3 at 0.3333 0.6667 0.6667; neighbours 8 Pd at 2.44–2.67 Å
Pd ×6 at 0.0000 0.0000 0.3675; neighbours 3 As at 2.67 Å, 10 Pd at 2.69–3.08 Å, 1 Tl at 2.84 Å
Pd ×6 at 0.3333 0.6667 0.5530; neighbours 1 As at 2.44 Å, 10 Pd at 2.61–3.43 Å, 3 Tl at 2.81 Å
Pd ×6 at 0.3333 0.6667 0.4245; neighbours 8 Pd at 2.61–2.85 Å, 3 Tl at 3.04 Å
Volume 122.6 Å³ per formula unit, formation energy −55 kcal/mol
Same arrangement of atoms: Pd6BiAs

### Ti2VSe4
Space group C2/m (No. 12), 14 atoms in the conventional cell
Cell: a = 13.436 Å, b = 3.543 Å, c = 6.312 Å, β = 116.85 °
Ti ×4 at 0.2539 0.0000 0.7870; neighbours 6 Se at 2.53–2.67 Å
V ×2 at 0.5000 0.5000 0.5000; neighbours 6 Se at 2.54–2.58 Å
Se ×4 at 0.1123 0.0000 0.9489; neighbours 3 Ti at 2.53 Å, 1 V at 2.54 Å
Se ×4 at 0.3681 0.0000 0.5333; neighbours 2 V at 2.58 Å, 3 Ti at 2.63–2.67 Å
Volume 134.1 Å³ per formula unit, formation energy −197 kcal/mol

### LiEr6B3O14
Space group P2_1/c (No. 14), 96 atoms in the conventional cell
Cell: a = 8.272 Å, b = 15.354 Å, c = 11.844 Å, β = 132.54 °
Li ×4 at 0.6059 0.3909 0.9339; neighbours 5 O at 1.99–2.46 Å
Er ×4 at 0.9478 0.1783 0.8054; neighbours 7 O at 2.20–2.38 Å
Er ×4 at 0.5146 0.6747 0.5547; neighbours 8 O at 2.24–3.01 Å
Er ×4 at 0.6544 0.6428 0.9264; neighbours 8 O at 2.22–2.84 Å
Er ×4 at 0.8336 0.4871 0.7833; neighbours 7 O at 2.23–2.37 Å
Er ×4 at 0.2607 0.4960 0.5610; neighbours 7 O at 2.25–2.37 Å
Er ×4 at 0.0861 0.3339 0.6640; neighbours 8 O at 2.18–3.14 Å
B ×4 at 0.9604 0.1728 0.5284; neighbours 3 O at 1.36 Å
B ×4 at 0.7112 0.0017 0.6455; neighbours 3 O at 1.36–1.38 Å
B ×4 at 0.5420 0.3080 0.7231; neighbours 3 O at 1.37 Å
O ×4 at 0.6148 0.2495 0.6767; neighbours 1 B at 1.39 Å, 3 Er at 2.33–2.46 Å
O ×4 at 0.8044 0.5317 0.0921; neighbours 1 B at 1.38 Å, 3 Er at 2.24–3.14 Å
O ×4 at 0.5621 0.5803 0.7204; neighbours 4 Er at 2.22–2.32 Å
O ×4 at 0.6442 0.0869 0.6165; neighbours 1 B at 1.37 Å, 1 Li at 1.99 Å, 2 Er at 2.32–2.38 Å
O ×4 at 0.9843 0.0874 0.5105; neighbours 1 B at 1.36 Å, 3 Er at 2.36–2.68 Å
O ×4 at 0.8621 0.2039 0.5779; neighbours 1 B at 1.37 Å, 1 Li at 2.15 Å, 3 Er at 2.31–3.01 Å
O ×4 at 0.6845 0.5508 0.2248; neighbours 1 B at 1.36 Å, 1 Li at 2.00 Å, 2 Er at 2.26–2.37 Å
O ×4 at 0.7983 0.4015 0.6062; neighbours 4 Er at 2.24–2.32 Å
O ×4 at 0.9704 0.0896 0.9617; neighbours 4 Er at 2.20–2.26 Å
O ×4 at 0.7862 0.5857 0.6243; neighbours 4 Er at 2.23–2.32 Å
O ×4 at 0.7770 0.7690 0.6234; neighbours 4 Er at 2.18–2.29 Å
O ×4 at 0.5491 0.7771 0.7216; neighbours 1 B at 1.37 Å, 1 Li at 2.21 Å, 3 Er at 2.39–2.84 Å
O ×4 at 0.5523 0.3951 0.7025; neighbours 1 B at 1.37 Å, 3 Er at 2.31–2.91 Å, 1 Li at 2.46 Å
O ×4 at 0.0562 0.2336 0.5040; neighbours 1 B at 1.38 Å, 3 Er at 2.31–2.38 Å
Volume 277.1 Å³ per formula unit, formation energy −1955 kcal/mol

### Li5Bi2V3P6O24
Space group P1 (No. 1), 40 atoms in the conventional cell
Cell: a = 8.394 Å, b = 8.433 Å, c = 8.828 Å, α = 62.62 °, β = 88.99 °, γ = 60.43 °
Li ×1 at 0.8054 0.3470 0.5272; neighbours 5 O at 1.94–2.39 Å
Li ×1 at 0.1261 0.0982 0.3457; neighbours 4 O at 1.91–2.09 Å
Li ×1 at 0.8830 0.9127 0.6832; neighbours 4 O at 1.92–2.04 Å
Li ×1 at 0.1975 0.2349 0.6159; neighbours 4 O at 1.87–2.40 Å
Li ×1 at 0.6038 0.5120 0.7037; neighbours 4 O at 1.87–2.26 Å
V ×1 at 0.3603 0.2870 0.0434; neighbours 6 O at 1.89–2.11 Å
V ×1 at 0.1452 0.7008 0.4579; neighbours 6 O at 2.10–2.20 Å
V ×1 at 0.6495 0.7036 0.9523; neighbours 6 O at 1.90–2.10 Å
Bi ×1 at 0.0126 0.9718 0.0296; neighbours 5 O at 2.24–2.76 Å
Bi ×1 at 0.5362 0.9932 0.4832; neighbours 6 O at 2.32–2.90 Å
P ×1 at 0.7470 0.2071 0.2626; neighbours 4 O at 1.48–1.57 Å
P ×1 at 0.0501 0.5140 0.2187; neighbours 4 O at 1.51–1.58 Å
P ×1 at 0.4504 0.7970 0.2635; neighbours 4 O at 1.49–1.57 Å
P ×1 at 0.5453 0.1896 0.7546; neighbours 4 O at 1.52–1.57 Å
P ×1 at 0.9630 0.4864 0.7638; neighbours 4 O at 1.52–1.56 Å
P ×1 at 0.2737 0.7653 0.7668; neighbours 4 O at 1.52–1.55 Å
O ×1 at 0.8920 0.6274 0.0558; neighbours 1 P at 1.51 Å, 1 V at 1.90 Å
O ×1 at 0.5296 0.7914 0.1121; neighbours 1 P at 1.49 Å, 1 V at 1.93 Å
O ×1 at 0.6892 0.4253 0.1217; neighbours 1 P at 1.48 Å, 1 V at 1.97 Å
O ×1 at 0.9485 0.0421 0.2625; neighbours 1 P at 1.57 Å, 1 Li at 2.01 Å, 1 V at 2.20 Å, 1 Bi at 2.37 Å
O ×1 at 0.6077 0.1516 0.2216; neighbours 1 P at 1.56 Å, 1 V at 2.05 Å, 1 Bi at 2.32 Å
O ×1 at 0.7594 0.1675 0.4494; neighbours 1 P at 1.52 Å, 2 Li at 1.94–2.11 Å, 1 Bi at 2.84 Å
O ×1 at 0.0155 0.6955 0.2526; neighbours 1 P at 1.58 Å, 1 V at 2.16 Å, 1 Bi at 2.24 Å
O ×1 at 0.2421 0.4294 0.1776; neighbours 1 P at 1.52 Å, 1 V at 1.98 Å
O ×1 at 0.3629 0.0210 0.2440; neighbours 1 P at 1.57 Å, 1 Li at 2.09 Å, 1 V at 2.11 Å, 1 Bi at 2.44 Å
O ×1 at 0.3582 0.3588 0.6064; neighbours 1 P at 1.54 Å, 1 Li at 2.06 Å, 1 V at 2.18 Å
O ×1 at 0.6981 0.2406 0.7402; neighbours 1 P at 1.53 Å, 2 Li at 1.87–2.08 Å, 1 Bi at 2.76 Å
O ×1 at 0.9685 0.6792 0.6269; neighbours 1 P at 1.54 Å, 1 Li at 2.03 Å, 1 V at 2.10 Å
O ×1 at 0.0510 0.3367 0.3820; neighbours 1 P at 1.52 Å, 3 Li at 1.97–2.39 Å
O ×1 at 0.2772 0.7740 0.2502; neighbours 1 P at 1.57 Å, 1 V at 2.13 Å, 1 Bi at 2.24 Å
O ×1 at 0.5867 0.6317 0.4457; neighbours 1 P at 1.51 Å, 2 Li at 1.94–2.00 Å
O ×1 at 0.6354 0.9765 0.7545; neighbours 1 P at 1.57 Å, 1 Li at 2.04 Å, 1 V at 2.10 Å, 1 Bi at 2.47 Å
O ×1 at 0.7631 0.5758 0.7993; neighbours 1 P at 1.56 Å, 1 Li at 1.99 Å, 1 V at 2.04 Å, 1 Bi at 2.89 Å
O ×1 at 0.9876 0.3353 0.7029; neighbours 1 P at 1.52 Å, 2 Li at 1.87–2.13 Å
O ×1 at 0.2208 0.8407 0.5695; neighbours 1 P at 1.54 Å, 1 Li at 1.91 Å, 1 V at 2.14 Å
O ×1 at 0.3915 0.8532 0.7861; neighbours 1 P at 1.55 Å, 1 V at 2.04 Å, 1 Li at 2.40 Å, 1 Bi at 2.90 Å
O ×1 at 0.0933 0.8575 0.8277; neighbours 1 P at 1.54 Å, 1 Li at 1.92 Å, 1 Bi at 2.34 Å
O ×1 at 0.3932 0.5236 0.8683; neighbours 1 P at 1.52 Å, 1 V at 2.03 Å, 1 Li at 2.26 Å
O ×1 at 0.5094 0.1379 0.9356; neighbours 1 P at 1.52 Å, 1 V at 1.89 Å
O ×1 at 0.1190 0.3575 0.9354; neighbours 1 P at 1.53 Å, 1 V at 1.93 Å
Volume 464.6 Å³ per formula unit, formation energy −2212 kcal/mol

### Y2Cu3Si
Space group Pmm2 (No. 25), 6 atoms in the conventional cell
Cell: a = 3.569 Å, b = 4.135 Å, c = 7.399 Å
Y ×1 at 0.5000 0.5000 0.9990; neighbours 10 Cu at 2.98–3.09 Å, 2 Si at 3.03 Å, 8 Y at 3.57–4.25 Å
Y ×1 at 0.5000 0.0000 0.5008; neighbours 8 Cu at 2.97–3.07 Å, 4 Si at 3.01 Å, 8 Y at 3.57–4.25 Å
Cu ×1 at 0.0000 0.0000 0.8380; neighbours 3 Cu at 2.46–2.48 Å, 6 Y at 2.98–3.07 Å
Cu ×1 at 0.0000 0.0000 0.1738; neighbours 2 Si at 2.37 Å, 1 Cu at 2.48 Å, 6 Y at 3.01–3.02 Å
Cu ×1 at 0.0000 0.5000 0.6576; neighbours 1 Si at 2.42 Å, 2 Cu at 2.46 Å, 6 Y at 2.97–3.09 Å
Si ×1 at 0.0000 0.5000 0.3308; neighbours 3 Cu at 2.37–2.42 Å, 6 Y at 3.01–3.03 Å
Volume 109.2 Å³ per formula unit, formation energy −59 kcal/mol


Relaxed crystal structure (±5 kJ/mol per atom)

ZnH6P2O5
Space group P2_1/c (No. 14), 56 atoms in the conventional cell
Cell: a = 7.602 Å, b = 7.420 Å, c = 10.403 Å, β = 105.26 °
Zn ×4 at 0.8050 0.5430 0.8972
P ×4 at 0.5313 0.8757 0.8112
P ×4 at 0.9664 0.6956 0.6615
H ×4 at 0.6107 0.3367 0.0405
H ×4 at 0.8200 0.2978 0.0777
H ×4 at 0.6260 0.0229 0.8814
H ×4 at 0.5956 0.8636 0.6971
H ×4 at 0.1305 0.6049 0.6731
H ×4 at 0.8327 0.5808 0.5870
O ×4 at 0.5857 0.7067 0.8947
O ×4 at 0.3301 0.9151 0.7743
O ×4 at 0.9389 0.7226 0.7990
O ×4 at 0.9675 0.8653 0.5801
O ×4 at 0.7175 0.3359 0.0053
Volume 141.5 Å³ per formula unit, formation energy -1705 kJ/mol